Crystal structures (calculated, ±3 kJ/mol per atom)

### YbNdS3
Space group Cmcm (No. 63), 20 atoms in the conventional cell
Cell: a = 3.848 Å, b = 12.517 Å, c = 9.376 Å
Yb ×4 at 0.5000 0.0000 0.0000; neighbours 6 S at 2.60–2.70 Å
Nd ×4 at 0.5000 0.2526 0.7500; neighbours 8 S at 2.76–3.22 Å
S ×8 at 0.5000 0.3567 0.0638; neighbours 2 Yb at 2.70 Å, 3 Nd at 2.94–3.22 Å
S ×4 at 0.0000 0.4108 0.7500; neighbours 2 Yb at 2.60 Å, 2 Nd at 2.76 Å
Volume 112.9 Å³ per formula unit, formation energy -1094 kJ/mol

### Cr2FeV3P6O24
Space group P1 (No. 1), 36 atoms in the conventional cell
Cell: a = 8.247 Å, b = 8.252 Å, c = 8.297 Å, α = 61.80 °, β = 61.92 °, γ = 61.94 °
V ×1 at 0.3556 0.3583 0.3601; neighbours 6 O at 1.91–2.04 Å
V ×1 at 0.1415 0.1440 0.1405; neighbours 6 O at 1.91–2.05 Å
V ×1 at 0.6441 0.6403 0.6411; neighbours 6 O at 1.90–2.05 Å
Cr ×1 at 0.9998 0.9995 0.9985; neighbours 6 O at 2.02–2.06 Å
Cr ×1 at 0.5002 0.5003 0.5005; neighbours 6 O at 2.02–2.05 Å
Fe ×1 at 0.8533 0.8549 0.8542; neighbours 6 O at 1.89–2.09 Å
P ×1 at 0.7505 0.0470 0.4520; neighbours 4 O at 1.50–1.56 Å
P ×1 at 0.0473 0.4532 0.7503; neighbours 4 O at 1.50–1.56 Å
P ×1 at 0.4526 0.7497 0.0480; neighbours 4 O at 1.49–1.57 Å
P ×1 at 0.5472 0.2491 0.9540; neighbours 4 O at 1.49–1.57 Å
P ×1 at 0.9532 0.5476 0.2484; neighbours 4 O at 1.50–1.56 Å
P ×1 at 0.2494 0.9539 0.5486; neighbours 4 O at 1.49–1.57 Å
O ×1 at 0.8934 0.4986 0.6728; neighbours 1 P at 1.50 Å, 1 V at 1.90 Å
O ×1 at 0.4974 0.6764 0.8934; neighbours 1 P at 1.49 Å, 1 V at 1.95 Å
O ×1 at 0.6771 0.8916 0.4929; neighbours 1 P at 1.50 Å, 1 V at 1.92 Å
O ×1 at 0.9051 0.0632 0.2468; neighbours 1 P at 1.56 Å, 1 V at 2.02 Å, 1 Cr at 2.06 Å
O ×1 at 0.8257 0.0042 0.6060; neighbours 1 P at 1.50 Å, 1 Fe at 1.89 Å
O ×1 at 0.5962 0.2528 0.4373; neighbours 1 P at 1.56 Å, 1 V at 2.04 Å, 1 Cr at 2.04 Å
O ×1 at 0.0606 0.2473 0.9026; neighbours 1 P at 1.56 Å, 1 Cr at 2.03 Å, 1 V at 2.05 Å
O ×1 at 0.2530 0.4388 0.5972; neighbours 1 P at 1.56 Å, 1 Cr at 2.03 Å, 1 V at 2.04 Å
O ×1 at 0.3913 0.1775 0.9911; neighbours 1 P at 1.51 Å, 1 V at 1.91 Å
O ×1 at 0.4366 0.5944 0.2540; neighbours 1 P at 1.57 Å, 1 V at 2.02 Å, 1 Cr at 2.05 Å
O ×1 at 0.7531 0.0952 0.9370; neighbours 1 P at 1.56 Å, 1 Cr at 2.03 Å, 1 Fe at 2.07 Å
O ×1 at 0.9961 0.3928 0.1736; neighbours 1 P at 1.50 Å, 1 V at 1.91 Å
O ×1 at 0.0051 0.6062 0.8266; neighbours 1 P at 1.50 Å, 1 Fe at 1.89 Å
O ×1 at 0.2460 0.9037 0.0644; neighbours 1 P at 1.56 Å, 1 V at 2.03 Å, 1 Cr at 2.04 Å
O ×1 at 0.5637 0.4046 0.7473; neighbours 1 P at 1.57 Å, 1 V at 2.01 Å, 1 Cr at 2.05 Å
O ×1 at 0.6054 0.8253 0.0103; neighbours 1 P at 1.50 Å, 1 Fe at 1.90 Å
O ×1 at 0.7474 0.5615 0.4021; neighbours 1 P at 1.56 Å, 1 Cr at 2.02 Å, 1 V at 2.05 Å
O ×1 at 0.9396 0.7526 0.0948; neighbours 1 P at 1.55 Å, 1 Cr at 2.02 Å, 1 Fe at 2.09 Å
O ×1 at 0.4047 0.7470 0.5645; neighbours 1 P at 1.57 Å, 1 V at 2.02 Å, 1 Cr at 2.04 Å
O ×1 at 0.1774 0.9966 0.3932; neighbours 1 P at 1.49 Å, 1 V at 1.95 Å
O ×1 at 0.0952 0.9381 0.7535; neighbours 1 P at 1.56 Å, 1 Cr at 2.02 Å, 1 Fe at 2.08 Å
O ×1 at 0.3252 0.1080 0.5085; neighbours 1 P at 1.51 Å, 1 V at 1.91 Å
O ×1 at 0.5034 0.3230 0.1080; neighbours 1 P at 1.49 Å, 1 V at 1.95 Å
O ×1 at 0.1067 0.5028 0.3261; neighbours 1 P at 1.50 Å, 1 V at 1.91 Å
Volume 416.1 Å³ per formula unit, formation energy -8487 kJ/mol

### MgCuRu2P4O14
Space group P1 (No. 1), 22 atoms in the conventional cell
Cell: a = 4.878 Å, b = 6.652 Å, c = 8.511 Å, α = 93.60 °, β = 93.04 °, γ = 106.39 °
Mg ×1 at 0.9230 0.8947 0.6449; neighbours 5 O at 2.01–2.32 Å
Cu ×1 at 0.0267 0.1566 0.3788; neighbours 3 O at 1.93–2.22 Å
P ×1 at 0.3841 0.7253 0.8352; neighbours 4 O at 1.49–1.59 Å
P ×1 at 0.5976 0.2620 0.1864; neighbours 4 O at 1.50–1.59 Å
P ×1 at 0.9995 0.6655 0.2915; neighbours 4 O at 1.49–1.60 Å
P ×1 at 0.9959 0.3242 0.7294; neighbours 4 O at 1.48–1.58 Å
Ru ×1 at 0.4971 0.4905 0.5100; neighbours 6 O at 2.07–2.20 Å
Ru ×1 at 0.9902 0.9923 0.0110; neighbours 6 O at 2.00–2.10 Å
O ×1 at 0.1164 0.8506 0.1972; neighbours 1 P at 1.50 Å, 1 Ru at 2.05 Å
O ×1 at 0.8645 0.1297 0.8152; neighbours 1 P at 1.52 Å, 1 Ru at 2.10 Å, 1 Mg at 2.15 Å
O ×1 at 0.5099 0.7471 0.6743; neighbours 1 P at 1.53 Å, 1 Mg at 2.01 Å, 1 Ru at 2.12 Å
O ×1 at 0.4942 0.2402 0.3507; neighbours 1 P at 1.51 Å, 1 Ru at 2.08 Å, 1 Cu at 2.22 Å
O ×1 at 0.2307 0.4828 0.8484; neighbours 2 P at 1.58 Å
O ×1 at 0.7586 0.5031 0.1738; neighbours 2 P at 1.59–1.60 Å
O ×1 at 0.1494 0.8393 0.8329; neighbours 1 P at 1.54 Å, 1 Mg at 2.01 Å, 1 Ru at 2.08 Å
O ×1 at 0.8249 0.1413 0.1753; neighbours 1 P at 1.55 Å, 1 Cu at 1.93 Å, 1 Ru at 2.00 Å
O ×1 at 0.2112 0.5552 0.3429; neighbours 1 P at 1.49 Å, 1 Ru at 2.09 Å
O ×1 at 0.7968 0.4390 0.6720; neighbours 1 P at 1.48 Å, 1 Ru at 2.07 Å
O ×1 at 0.5964 0.7863 0.9747; neighbours 1 P at 1.49 Å, 1 Ru at 2.02 Å
O ×1 at 0.3774 0.2039 0.0482; neighbours 1 P at 1.50 Å, 1 Ru at 2.01 Å
O ×1 at 0.1593 0.2388 0.6004; neighbours 1 P at 1.56 Å, 1 Cu at 1.95 Å, 1 Ru at 2.20 Å, 1 Mg at 2.32 Å
O ×1 at 0.8434 0.7299 0.4333; neighbours 1 P at 1.56 Å, 1 Mg at 2.01 Å, 1 Ru at 2.13 Å
Volume 263.7 Å³ per formula unit, formation energy -4259 kJ/mol

Crystal structures (±6 kJ/mol per atom)

U4NiGa12
Space group Im-3m (No. 229), 34 atoms in the conventional cell
Cell: a = 8.515 Å
U ×8 at 0.2500 0.2500 0.2500
Ga ×12 at 0.7500 0.5000 0.0000
Ga ×12 at 0.2858 0.0000 0.0000
Ni ×2 at 0.0000 0.0000 0.0000
Volume 308.7 Å³ per formula unit, formation energy -756 kJ/mol

---

K2Mg2S3O12
Space group P2_13 (No. 198), 76 atoms in the conventional cell
Cell: a = 9.870 Å
K ×4 at 0.7013 0.7987 0.2013
K ×4 at 0.9327 0.5673 0.4327
Mg ×4 at 0.6516 0.1516 0.3484
Mg ×4 at 0.5851 0.5851 0.5851
S ×12 at 0.9661 0.2313 0.3736
O ×12 at 0.9990 0.0894 0.3485
O ×12 at 0.9755 0.4435 0.7092
O ×12 at 0.0795 0.1749 0.7446
O ×12 at 0.5130 0.6929 0.7472
Volume 240.4 Å³ per formula unit, formation energy -4114 kJ/mol

---

MoWTe2SeS
Space group P3m1 (No. 156), 12 atoms in the conventional cell
Cell: a = 3.349 Å, c = 36.961 Å
Te ×1 at 0.3333 0.6667 0.3282
Te ×1 at 0.6667 0.3333 0.4206
Te ×1 at 0.6667 0.3333 0.5216
Te ×1 at 0.3333 0.6667 0.2271
Mo ×1 at 0.3333 0.6667 0.4711
Mo ×1 at 0.6667 0.3333 0.2776
W ×1 at 0.3333 0.6667 0.0992
W ×1 at 0.6667 0.3333 0.6550
Se ×1 at 0.3333 0.6667 0.6995
Se ×1 at 0.3333 0.6667 0.6104
S ×1 at 0.6667 0.3333 0.0585
S ×1 at 0.6667 0.3333 0.1400
Volume 179.5 Å³ per formula unit, formation energy -273 kJ/mol

---

Cd3Pt30O40
Space group P2/m (No. 10), 73 atoms in the conventional cell
Cell: a = 7.948 Å, b = 5.630 Å, c = 20.262 Å, β = 101.27 °
Cd ×1 at 0.0000 0.5000 0.0000
Cd ×2 at 0.8024 0.5000 0.6024
Pt ×4 at 0.4009 0.2473 0.2976
Pt ×4 at 0.2019 0.2472 0.8996
Pt ×2 at 0.0000 0.2453 0.5000
Pt ×2 at 0.7935 0.5000 0.3481
Pt ×2 at 0.7963 0.5000 0.8486
Pt ×2 at 0.4059 0.5000 0.0511
Pt ×2 at 0.6019 0.5000 0.4488
Pt ×2 at 0.9949 0.5000 0.2469
Pt ×2 at 0.6470 0.0000 0.5502
Pt ×2 at 0.9558 0.0000 0.6529
Pt ×2 at 0.1550 0.0000 0.0517
Pt ×2 at 0.7483 0.0000 0.2489
Pt ×2 at 0.4522 0.0000 0.1498
O ×4 at 0.0498 0.2591 0.0974
O ×4 at 0.3513 0.2477 0.1992
O ×4 at 0.2441 0.2595 0.0007
O ×4 at 0.8511 0.2584 0.6991
O ×4 at 0.5582 0.2594 0.6013
O ×4 at 0.7517 0.2593 0.5043
O ×4 at 0.6488 0.2469 0.2993
O ×4 at 0.8484 0.2473 0.1991
O ×4 at 0.5512 0.2471 0.0997
O ×4 at 0.0448 0.2581 0.6011
Volume 889.2 Å³ per formula unit, formation energy -3910 kJ/mol

---

ErRu2SiC
Space group Cmcm (No. 63), 20 atoms in the conventional cell
Cell: a = 3.732 Å, b = 11.075 Å, c = 7.075 Å
Er ×4 at 0.0000 0.4540 0.2500
Si ×4 at 0.5000 0.2322 0.2500
Ru ×8 at 0.0000 0.1639 0.0559
C ×4 at 0.0000 0.0000 0.0000
Volume 73.1 Å³ per formula unit, formation energy -291 kJ/mol

---

LiPd2Ga
Space group Fm-3m (No. 225), 16 atoms in the conventional cell
Cell: a = 5.960 Å
Li ×4 at 0.5000 0.5000 0.5000
Ga ×4 at 0.5000 0.0000 0.5000
Pd ×8 at 0.7500 0.7500 0.2500
Volume 52.9 Å³ per formula unit, formation energy -284 kJ/mol